Crystal structure (calculated, from a machine-learned potential, ±0.7 kcal/mol per atom)

### Li6CuB4O10
Space group P-1 (No. 2), 63 atoms in the conventional cell
Cell: a = 4.794 Å, b = 9.174 Å, c = 13.809 Å, α = 104.00 °, β = 96.04 °, γ = 94.75 °
Li ×2 at 0.9551 0.1961 0.1853; neighbours 4 O at 1.91–2.00 Å
Li ×2 at 0.9357 0.6213 0.9673; neighbours 4 O at 1.94–2.00 Å
Li ×2 at 0.9133 0.9208 0.1909; neighbours 5 O at 1.92–2.39 Å
Li ×2 at 0.7861 0.0612 0.3685; neighbours 4 O at 1.87–2.07 Å
Li ×2 at 0.6738 0.8605 0.5132; neighbours 4 O at 1.87–2.00 Å
Li ×2 at 0.6314 0.5679 0.0858; neighbours 4 O at 1.88–2.09 Å
Li ×2 at 0.6194 0.8275 0.6887; neighbours 4 O at 1.90–1.96 Å
Li ×2 at 0.5564 0.4267 0.3950; neighbours 4 O at 1.91–2.09 Å
Li ×2 at 0.5057 0.5948 0.8036; neighbours 4 O at 1.93–2.05 Å
Cu ×1 at 0.0000 0.0000 0.0000; neighbours 4 O at 1.91–1.99 Å
Cu ×2 at 0.7034 0.6852 0.3298; neighbours 4 O at 1.90–1.99 Å
B ×2 at 0.9184 0.5477 0.6684; neighbours 3 O at 1.35–1.42 Å
B ×2 at 0.8224 0.3136 0.5200; neighbours 3 O at 1.34–1.43 Å
B ×2 at 0.7985 0.3419 0.8168; neighbours 3 O at 1.34–1.41 Å
B ×2 at 0.7265 0.1065 0.6681; neighbours 3 O at 1.34–1.43 Å
B ×2 at 0.5859 0.2253 0.0055; neighbours 3 O at 1.35–1.42 Å
B ×2 at 0.5380 0.0007 0.8525; neighbours 3 O at 1.35–1.42 Å
O ×2 at 0.9724 0.4118 0.9004; neighbours 1 B at 1.34 Å, 3 Li at 1.88–1.95 Å
O ×2 at 0.9455 0.7473 0.4536; neighbours 1 B at 1.34 Å, 1 Li at 1.87 Å, 1 Cu at 1.90 Å
O ×2 at 0.8880 0.2170 0.7501; neighbours 2 B at 1.41 Å, 1 Li at 1.92 Å
O ×2 at 0.8376 0.1935 0.0471; neighbours 1 B at 1.37 Å, 2 Li at 1.93–2.00 Å, 1 Cu at 1.99 Å
O ×2 at 0.8406 0.9759 0.6434; neighbours 1 B at 1.34 Å, 4 Li at 1.87–2.39 Å
O ×2 at 0.8125 0.4756 0.3040; neighbours 1 B at 1.36 Å, 2 Li at 1.95 Å, 1 Cu at 1.99 Å
O ×2 at 0.8088 0.9678 0.8665; neighbours 1 B at 1.36 Å, 1 Cu at 1.91 Å, 2 Li at 1.96–2.00 Å
O ×2 at 0.7794 0.6583 0.7194; neighbours 1 B at 1.35 Å, 4 Li at 1.90–2.09 Å
O ×2 at 0.7571 0.4539 0.5794; neighbours 2 B at 1.42 Å, 1 Li at 1.94 Å
O ×2 at 0.6363 0.2494 0.4369; neighbours 1 B at 1.35 Å, 4 Li at 1.91–2.00 Å
O ×2 at 0.6497 0.0744 0.2272; neighbours 1 B at 1.35 Å, 4 Li at 1.96–2.03 Å
O ×2 at 0.5644 0.8781 0.0812; neighbours 2 B at 1.42 Å, 1 Li at 2.08 Å
O ×2 at 0.5304 0.8717 0.3748; neighbours 1 B at 1.36 Å, 1 Cu at 1.96 Å, 2 Li at 1.99–2.07 Å
O ×2 at 0.5300 0.6464 0.9576; neighbours 1 B at 1.35 Å, 4 Li at 1.97–2.09 Å
O ×2 at 0.5385 0.3837 0.7943; neighbours 1 B at 1.36 Å, 2 Li at 1.89–1.93 Å, 1 Cu at 1.90 Å
Volume 194.1 Å³ per formula unit, formation energy -1184 kcal/mol


Crystal structures (±0.03 eV/atom)

LiCuBO3
Space group P1 (No. 1), 18 atoms in the conventional cell
Cell: a = 3.128 Å, b = 7.838 Å, c = 7.886 Å, α = 60.32 °, β = 85.73 °, γ = 89.52 °
Li ×1 at 0.5605 0.3076 0.9697
Li ×1 at 0.5345 0.7162 0.3002
Li ×1 at 0.4877 0.9767 0.7208
Cu ×1 at 0.1035 0.3655 0.6108
Cu ×1 at 0.0215 0.0198 0.3692
Cu ×1 at 0.9218 0.6108 0.0202
B ×1 at 0.4884 0.6690 0.6641
B ×1 at 0.0278 0.9991 0.0024
B ×1 at 0.9438 0.3335 0.3352
O ×1 at 0.0530 0.9091 0.2018
O ×1 at 0.5304 0.5515 0.5808
O ×1 at 0.4317 0.8667 0.5507
O ×1 at 0.0934 0.2001 0.8890
O ×1 at 0.5122 0.5885 0.8621
O ×1 at 0.9376 0.8892 0.9160
O ×1 at 0.8476 0.2953 0.1909
O ×1 at 0.0845 0.5171 0.2903
O ×1 at 0.9202 0.1843 0.5256
Volume 55.8 Å³ per formula unit, formation energy −1.973 eV/atom

LiCuBO3
Space group Pbca (No. 61), 48 atoms in the conventional cell
Cell: a = 5.115 Å, b = 5.180 Å, c = 16.405 Å
Li ×8 at 0.7485 0.5028 0.7634
Cu ×8 at 0.4950 0.2990 0.5660
B ×8 at 0.9883 0.2890 0.6254
O ×8 at 0.1668 0.4757 0.5992
O ×8 at 0.6498 0.6511 0.5653
O ×8 at 0.4565 0.2489 0.7943
Volume 54.3 Å³ per formula unit, formation energy −1.995 eV/atom

Li6CuB4O10
Space group P1 (No. 1), 21 atoms in the conventional cell
Cell: a = 4.664 Å, b = 6.226 Å, c = 7.168 Å, α = 81.26 °, β = 71.56 °, γ = 77.02 °
Li ×1 at 0.4507 0.6315 0.2822
Li ×1 at 0.7435 0.8323 0.0040
Li ×1 at 0.8943 0.9705 0.6288
Li ×1 at 0.8679 0.3728 0.4390
Li ×1 at 0.9457 0.8377 0.3420
Li ×1 at 0.5207 0.1455 0.2212
Cu ×1 at 0.7531 0.3283 0.8417
B ×1 at 0.3884 0.1177 0.6162
B ×1 at 0.1327 0.5371 0.0588
B ×1 at 0.2817 0.6086 0.6783
B ×1 at 0.2207 0.0180 0.9889
O ×1 at 0.6403 0.0924 0.4570
O ×1 at 0.5725 0.4992 0.6527
O ×1 at 0.0984 0.2110 0.6118
O ×1 at 0.4093 0.4228 0.0751
O ×1 at 0.4452 0.0306 0.8013
O ×1 at 0.0743 0.6145 0.8750
O ×1 at 0.9150 0.0890 0.0095
O ×1 at 0.8886 0.5985 0.2167
O ×1 at 0.1693 0.7178 0.5326
O ×1 at 0.3280 0.9227 0.1417
Volume 191.7 Å³ per formula unit, formation energy −2.415 eV/atom